# Relaxed crystal structure (computed, ±0.05 eV/atom)

### Pr2IrAu
Space group Fm-3m (No. 225), 16 atoms in the conventional cell
Cell: a = 7.162 Å
Pr ×8 at 0.7500 0.7500 0.7500; neighbours 4 Au at 3.10 Å, 4 Ir at 3.10 Å, 18 Pr at 3.58–5.06 Å
Ir ×4 at 0.5000 0.0000 0.0000; neighbours 8 Pr at 3.10 Å
Au ×4 at 0.0000 0.0000 0.0000; neighbours 8 Pr at 3.10 Å
Volume 91.9 Å³ per formula unit, formation energy -0.674 eV/atom
Same arrangement of atoms: BeTm2Os